# Relaxed crystal structures (computed, ±0.03 eV/atom)

OsC6Sb4O6F22
Space group P2_1/c (No. 14), 78 atoms in the conventional cell
Cell: a = 9.509 Å, b = 12.414 Å, c = 11.101 Å, β = 120.51 °
Sb ×4 at 0.2594 0.3689 0.7786
Sb ×4 at 0.9008 0.3015 0.0008
Os ×2 at 0.5000 0.0000 0.0000
C ×4 at 0.5345 0.5568 0.6838
C ×4 at 0.4467 0.6507 0.4207
C ×4 at 0.2599 0.4764 0.4269
O ×4 at 0.5556 0.5888 0.7860
O ×4 at 0.4137 0.7339 0.3760
O ×4 at 0.8745 0.5342 0.6178
F ×4 at 0.9776 0.2643 0.3959
F ×4 at 0.2059 0.4967 0.6772
F ×4 at 0.8254 0.5831 0.1141
F ×4 at 0.3138 0.3144 0.6500
F ×4 at 0.0309 0.1829 0.1446
F ×4 at 0.7079 0.7305 0.6440
F ×4 at 0.4737 0.4080 0.9028
F ×4 at 0.0880 0.3848 0.0950
F ×4 at 0.2680 0.8009 0.0629
F ×4 at 0.8375 0.1515 0.6242
F ×4 at 0.7763 0.0998 0.3595
Volume 564.4 Å³ per formula unit, formation energy -1.910 eV/atom

RuC4PO3F3
Space group P2_1/c (No. 14), 192 atoms in the conventional cell
Cell: a = 10.166 Å, b = 10.368 Å, c = 28.392 Å, β = 90.00 °
P ×4 at 0.7106 0.0969 0.3483
P ×4 at 0.6274 0.2159 0.9179
P ×4 at 0.9070 0.2321 0.4040
P ×4 at 0.7600 0.1310 0.8322
Ru ×4 at 0.5492 0.2363 0.8380
Ru ×4 at 0.7419 0.0838 0.4322
Ru ×4 at 0.8031 0.4407 0.4115
Ru ×4 at 0.0883 0.8074 0.6798
C ×4 at 0.2225 0.6241 0.0014
C ×4 at 0.5528 0.9247 0.1596
C ×4 at 0.5404 0.2624 0.7700
C ×4 at 0.0382 0.4642 0.6069
C ×4 at 0.4964 0.3176 0.4624
C ×4 at 0.8323 0.0467 0.9793
C ×4 at 0.6004 0.6517 0.1482
C ×4 at 0.1476 0.0702 0.5714
C ×4 at 0.3334 0.0596 0.6801
C ×4 at 0.8674 0.3282 0.7534
C ×4 at 0.5795 0.5122 0.9428
C ×4 at 0.0665 0.2986 0.3080
C ×4 at 0.9294 0.7787 0.5661
C ×4 at 0.6880 0.5917 0.4086
C ×4 at 0.7665 0.0007 0.7869
C ×4 at 0.9921 0.9704 0.6747
O ×4 at 0.0536 0.5886 0.3812
O ×4 at 0.0591 0.9328 0.3288
O ×4 at 0.8399 0.1613 0.2149
O ×4 at 0.3133 0.0846 0.3587
O ×4 at 0.6220 0.8199 0.9069
O ×4 at 0.8003 0.3469 0.0362
O ×4 at 0.9143 0.6609 0.9248
O ×4 at 0.4561 0.7200 0.2695
O ×4 at 0.1575 0.3595 0.3009
O ×4 at 0.6099 0.4817 0.6568
O ×4 at 0.8497 0.0419 0.0188
O ×4 at 0.4830 0.5655 0.9480
F ×4 at 0.5924 0.7213 0.0357
F ×4 at 0.5460 0.3305 0.5058
F ×4 at 0.2384 0.1483 0.6746
F ×4 at 0.6851 0.9034 0.7973
F ×4 at 0.3532 0.4533 0.2267
F ×4 at 0.1120 0.4497 0.7170
F ×4 at 0.1191 0.1010 0.4331
F ×4 at 0.7330 0.0432 0.7438
F ×4 at 0.8400 0.7017 0.5866
F ×4 at 0.4439 0.3913 0.1618
F ×4 at 0.5706 0.5743 0.5474
F ×4 at 0.0636 0.2563 0.4794
Volume 187.0 Å³ per formula unit, formation energy -1.063 eV/atom

Ru4C15PO14F3
Space group P-1 (No. 2), 148 atoms in the conventional cell
Cell: a = 9.745 Å, b = 16.265 Å, c = 16.363 Å, α = 109.19 °, β = 100.46 °, γ = 102.87 °
P: neighbours 1 C at 1.88 Å, 4 Ru at 2.32–2.89 Å
Ru: neighbours 3 to 4 C at 1.88–2.01 Å, 1 P at 2.32–2.89 Å, 1 to 3 Ru at 2.82–2.98 Å
C: neighbours 0 to 1 O at 1.13–1.16 Å, 0 to 1 Ru at 1.88–2.01 Å, 0 to 3 F at 1.34 Å, 0 to 1 P at 1.88 Å
O: neighbours 1 C at 1.13–1.16 Å
F: neighbours 1 C at 1.34 Å
Volume 573.7 Å³ per formula unit, formation energy -0.824 eV/atom

---

Ru5C16PO15F3
Space group P2_1/c (No. 14), 160 atoms in the conventional cell
Cell: a = 10.070 Å, b = 20.696 Å, c = 14.946 Å, β = 129.54 °
P ×4 at 0.6348 0.3906 0.7450; neighbours 1 C at 1.90 Å, 5 Ru at 2.33–3.08 Å
Ru ×4 at 0.4094 0.5284 0.1678; neighbours 3 C at 1.89–1.92 Å, 1 P at 2.33 Å, 3 Ru at 2.82–2.95 Å
Ru ×4 at 0.2976 0.8382 0.5915; neighbours 3 C at 1.89–1.93 Å, 1 P at 2.34 Å, 3 Ru at 2.85–2.92 Å
Ru ×4 at 0.3530 0.0755 0.0906; neighbours 3 C at 1.90–1.92 Å, 1 P at 2.35 Å, 3 Ru at 2.80–2.95 Å
Ru ×4 at 0.6523 0.8736 0.7382; neighbours 3 C at 1.90–1.92 Å, 4 Ru at 2.80–2.88 Å, 1 P at 3.08 Å
Ru ×4 at 0.5241 0.7050 0.3280; neighbours 3 C at 1.90–1.93 Å, 1 P at 2.33 Å, 3 Ru at 2.87–2.88 Å
C ×4 at 0.6552 0.2528 0.1927; neighbours 1 O at 1.14 Å, 1 Ru at 1.90 Å
C ×4 at 0.7234 0.4884 0.4484; neighbours 1 O at 1.14 Å, 1 Ru at 1.90 Å
C ×4 at 0.6155 0.7210 0.8047; neighbours 1 O at 1.14 Å, 1 Ru at 1.93 Å
C ×4 at 0.5957 0.6346 0.0909; neighbours 1 O at 1.15 Å, 1 Ru at 1.90 Å
C ×4 at 0.3902 0.4253 0.4803; neighbours 1 O at 1.14 Å, 1 Ru at 1.91 Å
C ×4 at 0.6508 0.0211 0.4802; neighbours 1 O at 1.14 Å, 1 Ru at 1.89 Å
C ×4 at 0.8157 0.4063 0.7398; neighbours 3 F at 1.33 Å, 1 P at 1.90 Å
C ×4 at 0.2187 0.4776 0.1277; neighbours 1 O at 1.14 Å, 1 Ru at 1.92 Å
C ×4 at 0.1258 0.3876 0.4916; neighbours 1 O at 1.14 Å, 1 Ru at 1.92 Å
C ×4 at 0.0930 0.6932 0.0566; neighbours 1 O at 1.14 Å, 1 Ru at 1.89 Å
C ×4 at 0.8019 0.9454 0.7903; neighbours 1 O at 1.15 Å, 1 Ru at 1.90 Å
C ×4 at 0.4523 0.9525 0.2844; neighbours 1 O at 1.14 Å, 1 Ru at 1.91 Å
C ×4 at 0.1638 0.1879 0.1909; neighbours 1 O at 1.14 Å, 1 Ru at 1.92 Å
C ×4 at 0.6700 0.7167 0.4920; neighbours 1 O at 1.14 Å, 1 Ru at 1.91 Å
C ×4 at 0.3612 0.7416 0.0628; neighbours 1 O at 1.14 Å, 1 Ru at 1.92 Å
C ×4 at 0.8375 0.1352 0.5687; neighbours 1 O at 1.14 Å, 1 Ru at 1.93 Å
O ×4 at 0.4123 0.0775 0.9144; neighbours 1 C at 1.14 Å
O ×4 at 0.0094 0.8664 0.0704; neighbours 1 C at 1.14 Å
O ×4 at 0.7723 0.4366 0.4760; neighbours 1 C at 1.14 Å
O ×4 at 0.4259 0.1372 0.4943; neighbours 1 C at 1.15 Å
O ×4 at 0.9522 0.7214 0.3489; neighbours 1 C at 1.14 Å
O ×4 at 0.6672 0.8245 0.2932; neighbours 1 C at 1.14 Å
O ×4 at 0.0265 0.2125 0.4591; neighbours 1 C at 1.14 Å
O ×4 at 0.8961 0.5526 0.8990; neighbours 1 C at 1.14 Å
O ×4 at 0.7644 0.2197 0.7059; neighbours 1 C at 1.14 Å
O ×4 at 0.6879 0.0131 0.5693; neighbours 1 C at 1.14 Å
O ×4 at 0.0740 0.8761 0.3347; neighbours 1 C at 1.14 Å
O ×4 at 0.6219 0.0945 0.7375; neighbours 1 C at 1.14 Å
O ×4 at 0.1036 0.0128 0.1808; neighbours 1 C at 1.15 Å
O ×4 at 0.6096 0.2107 0.9598; neighbours 1 C at 1.14 Å
O ×4 at 0.2497 0.2258 0.9108; neighbours 1 C at 1.14 Å
F ×4 at 0.7818 0.0415 0.1754; neighbours 1 C at 1.34 Å
F ×4 at 0.8413 0.1431 0.1950; neighbours 1 C at 1.33 Å
F ×4 at 0.9655 0.4176 0.8459; neighbours 1 C at 1.34 Å
Volume 600.5 Å³ per formula unit, formation energy -0.797 eV/atom

Pb2CO3F2
Space group Pbcn (No. 60), 32 atoms in the conventional cell
Cell: a = 8.016 Å, b = 8.285 Å, c = 6.742 Å
Pb ×8 at 0.3161 0.8423 0.5513; neighbours 4 F at 2.42–2.71 Å, 5 O at 2.52–2.95 Å
C ×4 at 0.5000 0.5192 0.2500; neighbours 3 O at 1.28 Å
O ×4 at 0.0000 0.8258 0.7500; neighbours 1 C at 1.28 Å, 4 Pb at 2.87 Å
O ×8 at 0.6310 0.5585 0.8060; neighbours 1 C at 1.29 Å, 3 Pb at 2.52–2.95 Å
F ×8 at 0.8881 0.6122 0.1010; neighbours 4 Pb at 2.42–2.71 Å
Volume 111.9 Å³ per formula unit, formation energy -1.795 eV/atom

PtC4Sb4O4F22
Space group P2_1/c (No. 14), 140 atoms in the conventional cell
Cell: a = 12.660 Å, b = 9.564 Å, c = 17.696 Å, β = 103.48 °
Sb ×4 at 0.0492 0.7527 0.3294; neighbours 6 F at 1.84–2.04 Å
Sb ×4 at 0.9305 0.7601 0.5158; neighbours 6 F at 1.84–2.01 Å
Sb ×4 at 0.3764 0.2445 0.8685; neighbours 6 F at 1.85–2.03 Å
Sb ×4 at 0.4884 0.2374 0.1755; neighbours 6 F at 1.86–2.02 Å
Pt ×4 at 0.7288 0.2396 0.4102; neighbours 4 C at 1.98 Å
C ×4 at 0.2350 0.9189 0.6516; neighbours 1 O at 1.11 Å, 1 Pt at 1.98 Å
C ×4 at 0.3214 0.8934 0.5199; neighbours 1 O at 1.11 Å, 1 Pt at 1.98 Å
C ×4 at 0.7777 0.1186 0.8437; neighbours 1 O at 1.11 Å, 1 Pt at 1.99 Å
C ×4 at 0.3033 0.8916 0.0229; neighbours 1 O at 1.11 Å, 1 Pt at 1.98 Å
O ×4 at 0.3200 0.5276 0.4819; neighbours 1 C at 1.11 Å
O ×4 at 0.7878 0.5107 0.8169; neighbours 1 C at 1.11 Å
O ×4 at 0.1937 0.5353 0.6908; neighbours 1 C at 1.11 Å
O ×4 at 0.6490 0.0393 0.5222; neighbours 1 C at 1.11 Å
F ×4 at 0.4859 0.3805 0.8905; neighbours 1 Sb at 1.87 Å
F ×4 at 0.0459 0.8674 0.0342; neighbours 1 Sb at 1.87 Å
F ×4 at 0.7181 0.9005 0.1678; neighbours 1 Sb at 1.85 Å
F ×4 at 0.8202 0.2321 0.5939; neighbours 1 Sb at 1.88 Å
F ×4 at 0.6041 0.8787 0.3729; neighbours 1 Sb at 1.86 Å
F ×4 at 0.0543 0.9436 0.3134; neighbours 1 Sb at 1.85 Å
F ×4 at 0.6497 0.7518 0.5327; neighbours 1 Sb at 1.85 Å
F ×4 at 0.5898 0.7629 0.2383; neighbours 2 Sb at 2.02–2.03 Å
F ×4 at 0.9590 0.4306 0.6384; neighbours 1 Sb at 1.85 Å
F ×4 at 0.1203 0.7890 0.7508; neighbours 1 Sb at 1.87 Å
F ×4 at 0.9674 0.3933 0.9369; neighbours 1 Sb at 1.87 Å
F ×4 at 0.4282 0.6024 0.2613; neighbours 1 Sb at 1.87 Å
F ×4 at 0.8863 0.7800 0.1054; neighbours 1 Sb at 1.84 Å
F ×4 at 0.2777 0.3822 0.8271; neighbours 1 Sb at 1.85 Å
F ×4 at 0.0215 0.3065 0.0821; neighbours 2 Sb at 2.01–2.04 Å
F ×4 at 0.5106 0.8855 0.1020; neighbours 1 Sb at 1.88 Å
F ×4 at 0.8292 0.9021 0.4828; neighbours 1 Sb at 1.87 Å
F ×4 at 0.8395 0.8705 0.9552; neighbours 1 Sb at 1.86 Å
F ×4 at 0.9089 0.7430 0.2698; neighbours 1 Sb at 1.84 Å
F ×4 at 0.4134 0.6307 0.7710; neighbours 1 Sb at 1.87 Å
F ×4 at 0.4410 0.7807 0.9050; neighbours 1 Sb at 1.86 Å
F ×4 at 0.3821 0.3958 0.6378; neighbours 1 Sb at 1.86 Å
Volume 520.9 Å³ per formula unit, formation energy -1.979 eV/atom